Crystal structure (computed, from a machine-learned potential, ±0.05 eV/atom)

ZrSn2
Space group Fddd (No. 70), 24 atoms in the conventional cell, origin choice 2
Cell: a = 5.629 Å, b = 9.538 Å, c = 9.888 Å
Zr ×8 at 0.8750 0.3750 0.8750
Sn ×16 at 0.6250 0.4563 0.1250
Volume 66.4 Å³ per formula unit, formation energy -0.538 eV/atom